# Relaxed crystal structure (computed, ±0.05 eV/atom)

Mn4Al9
Space group Pnma (No. 62), 156 atoms in the conventional cell
Cell: a = 14.837 Å, b = 12.361 Å, c = 12.415 Å
Mn ×8 at 0.1257 0.0636 0.1587
Mn ×4 at 0.3330 0.2500 0.3449
Mn ×4 at 0.5447 0.2500 0.6456
Mn ×4 at 0.2255 0.2500 0.5202
Mn ×4 at 0.0552 0.2500 0.2452
Mn ×4 at 0.0528 0.2500 0.4565
Mn ×4 at 0.2342 0.2500 0.1721
Mn ×8 at 0.1755 0.5575 0.3473
Mn ×8 at 0.3144 0.0595 0.4568
Al ×8 at 0.1809 0.1485 0.3460
Al ×4 at 0.0932 0.2500 0.6612
Al ×8 at 0.0203 0.0655 0.3466
Al ×8 at 0.3067 0.0673 0.2321
Al ×8 at 0.3321 0.6265 0.3309
Al ×8 at 0.0518 0.6279 0.4573
Al ×8 at 0.0498 0.6230 0.2324
Al ×8 at 0.1320 0.0648 0.5322
Al ×4 at 0.1041 0.2500 0.0468
Al ×8 at 0.5353 0.0779 0.5472
Al ×8 at 0.2219 0.6165 0.1567
Al ×4 at 0.3218 0.2500 0.8424
Al ×8 at 0.2607 0.1219 0.0243
Al ×4 at 0.4025 0.2500 0.1478
Al ×4 at 0.3996 0.2500 0.5360
Al ×8 at 0.4579 0.1175 0.3528
Volume 189.8 Å³ per formula unit, formation energy -0.221 eV/atom

---

# Relaxed crystal structures (±5 kJ/mol per atom)

### Na6CaSn7Si6S6O48
Space group P1 (No. 1), 222 atoms in the conventional cell
Cell: a = 8.636 Å, b = 15.048 Å, c = 22.614 Å, α = 90.24 °, β = 90.26 °, γ = 90.08 °
Na: neighbours 5 to 9 O at 2.17–3.03 Å
Ca: neighbours 6 O at 2.18–2.42 Å
Si: neighbours 4 O at 1.57–1.66 Å
Sn: neighbours 6 O at 1.91–2.35 Å
S: neighbours 4 O at 1.43–1.50 Å
O: neighbours 0 to 1 Si at 1.57–1.66 Å, 0 to 1 Sn at 1.91–2.35 Å, 0 to 3 Na at 2.17–3.03 Å, 0 to 1 S at 1.43–1.50 Å, 0 to 1 Ca at 2.18–2.42 Å
Volume 979.7 Å³ per formula unit, formation energy -15444 kJ/mol

### CrH9C3N6
Space group R-3 (No. 148), 114 atoms in the conventional cell
Cell: a = 11.143 Å, c = 10.847 Å
Cr ×3 at 0.3333 0.6667 0.6667
Cr ×3 at 0.0000 0.0000 0.5000
H ×18 at 0.0993 0.2313 0.6328
H ×18 at 0.8677 0.0184 0.6951
H ×18 at 0.7764 0.0069 0.5743
C ×18 at 0.1917 0.5067 0.5578
N ×18 at 0.1147 0.4162 0.4944
N ×18 at 0.8353 0.9693 0.6123
Volume 194.4 Å³ per formula unit, formation energy -321 kJ/mol

### NaRuH24C8N20
Space group Pa-3 (No. 205), 216 atoms in the conventional cell
Cell: a = 12.636 Å
Na ×4 at 0.5000 0.5000 0.5000
H ×24 at 0.2891 0.1987 0.5917
H ×24 at 0.1631 0.1511 0.6332
H ×24 at 0.1728 0.2770 0.5690
H ×24 at 0.2922 0.2364 0.8747
Ru ×4 at 0.5000 0.0000 0.5000
C ×8 at 0.2946 0.2054 0.7946
C ×24 at 0.2117 0.2212 0.6218
N ×24 at 0.4631 0.2248 0.4774
N ×24 at 0.4525 0.1421 0.4324
N ×24 at 0.4697 0.3078 0.5160
N ×8 at 0.2266 0.2734 0.7266
Volume 504.4 Å³ per formula unit, formation energy 765 kJ/mol